Relaxed crystal structures (computed, ±3 kJ/mol per atom)

RbVP2O7
Space group P2_1/c (No. 14), 44 atoms in the conventional cell
Cell: a = 7.460 Å, b = 10.009 Å, c = 8.228 Å, β = 105.88 °
Rb ×4 at 0.1832 0.6846 0.0499; neighbours 11 O at 2.83–3.74 Å
V ×4 at 0.7632 0.6002 0.2392; neighbours 6 O at 1.94–2.06 Å
P ×4 at 0.5613 0.8656 0.3110; neighbours 4 O at 1.51–1.61 Å
P ×4 at 0.8642 0.9042 0.1679; neighbours 4 O at 1.49–1.60 Å
O ×4 at 0.6627 0.9424 0.1880; neighbours 2 P at 1.60 Å, 1 Rb at 3.24 Å
O ×4 at 0.6331 0.4244 0.2292; neighbours 1 P at 1.52 Å, 1 V at 2.00 Å, 2 Rb at 3.10–3.17 Å
O ×4 at 0.0003 0.5020 0.2244; neighbours 1 P at 1.51 Å, 1 V at 2.06 Å, 2 Rb at 2.89–2.96 Å
O ×4 at 0.9103 0.7634 0.2379; neighbours 1 P at 1.53 Å, 1 V at 1.97 Å, 2 Rb at 2.85–2.98 Å
O ×4 at 0.5495 0.7806 0.7620; neighbours 1 P at 1.51 Å, 1 V at 2.04 Å, 1 Rb at 2.83 Å
O ×4 at 0.8521 0.5888 0.4837; neighbours 1 P at 1.49 Å, 1 V at 1.94 Å, 1 Rb at 3.29 Å
O ×4 at 0.6791 0.8956 0.4877; neighbours 1 P at 1.51 Å, 1 V at 1.99 Å, 2 Rb at 3.11–3.74 Å
Volume 147.7 Å³ per formula unit, formation energy -2802 kJ/mol

Rb2VP2O8
Space group P2_12_12_1 (No. 19), 52 atoms in the conventional cell
Cell: a = 7.050 Å, b = 9.104 Å, c = 12.707 Å
Rb ×4 at 0.2716 0.8933 0.5951; neighbours 9 O at 2.76–3.20 Å
Rb ×4 at 0.2239 0.6759 0.9066; neighbours 9 O at 2.82–3.47 Å
V ×4 at 0.2486 0.7395 0.3083; neighbours 5 O at 1.60–1.98 Å
P ×4 at 0.0896 0.5150 0.6613; neighbours 4 O at 1.48–1.62 Å
P ×4 at 0.9958 0.0266 0.3493; neighbours 4 O at 1.48–1.61 Å
O ×4 at 0.0300 0.4281 0.5681; neighbours 1 P at 1.48 Å, 3 Rb at 2.85–3.20 Å
O ×4 at 0.0909 0.4290 0.7651; neighbours 1 P at 1.53 Å, 1 V at 1.98 Å, 2 Rb at 3.03–3.13 Å
O ×4 at 0.8066 0.9283 0.3521; neighbours 2 P at 1.61–1.62 Å, 2 Rb at 3.01–3.47 Å
O ×4 at 0.9929 0.6627 0.6786; neighbours 1 P at 1.52 Å, 1 V at 1.95 Å, 2 Rb at 3.06–3.33 Å
O ×4 at 0.0526 0.6669 0.2124; neighbours 1 P at 1.54 Å, 1 V at 1.96 Å, 2 Rb at 3.12–3.19 Å
O ×4 at 0.3644 0.0638 0.7843; neighbours 1 P at 1.53 Å, 1 V at 1.98 Å, 1 Rb at 2.94 Å
O ×4 at 0.3221 0.3056 0.9232; neighbours 1 V at 1.60 Å, 3 Rb at 2.91–3.45 Å
O ×4 at 0.0560 0.0599 0.4587; neighbours 1 P at 1.48 Å, 3 Rb at 2.76–2.94 Å
Volume 203.9 Å³ per formula unit, formation energy -3264 kJ/mol

Rb3W12PO40
Space group Pn-3m (No. 224), 112 atoms in the conventional cell, origin choice 2
Cell: a = 11.625 Å
Rb ×6 at 0.7500 0.7500 0.2500; neighbours 12 O at 3.00–3.27 Å
P ×2 at 0.7500 0.7500 0.7500; neighbours 4 O at 1.53 Å
W ×24 at 0.2415 0.4664 0.0336; neighbours 6 O at 1.70–2.44 Å
O ×24 at 0.9625 0.3764 0.1236; neighbours 2 W at 1.91 Å, 1 Rb at 3.23 Å
O ×24 at 0.8473 0.4950 0.6527; neighbours 2 W at 1.91 Å, 1 Rb at 3.27 Å
O ×8 at 0.6740 0.6740 0.6740; neighbours 1 P at 1.53 Å, 3 W at 2.44 Å
O ×24 at 0.4321 0.4321 0.7687; neighbours 1 W at 1.70 Å, 1 Rb at 3.00 Å
Volume 785.4 Å³ per formula unit, formation energy -12343 kJ/mol

RbWP2O8
Space group P2_1/c (No. 14), 48 atoms in the conventional cell
Cell: a = 5.078 Å, b = 11.877 Å, c = 12.662 Å, β = 113.02 °
Rb ×4 at 0.6970 0.1255 0.4624; neighbours 10 O at 2.76–3.67 Å
P ×4 at 0.6203 0.4289 0.3728; neighbours 4 O at 1.50–1.60 Å
P ×4 at 0.3939 0.2957 0.1634; neighbours 4 O at 1.48–1.61 Å
W ×4 at 0.9111 0.1080 0.1730; neighbours 6 O at 1.70–2.14 Å
O ×4 at 0.0127 0.1081 0.3180; neighbours 1 W at 1.70 Å, 2 Rb at 2.87–3.24 Å
O ×4 at 0.1090 0.2508 0.1610; neighbours 1 P at 1.53 Å, 1 W at 2.01 Å, 1 Rb at 2.96 Å
O ×4 at 0.5566 0.2029 0.1314; neighbours 1 P at 1.52 Å, 1 W at 2.01 Å, 1 Rb at 3.23 Å
O ×4 at 0.2481 0.0169 0.1773; neighbours 1 P at 1.51 Å, 1 W at 2.01 Å, 1 Rb at 3.67 Å
O ×4 at 0.6783 0.9646 0.1397; neighbours 1 P at 1.52 Å, 1 W at 2.02 Å
O ×4 at 0.8034 0.1093 0.9916; neighbours 1 P at 1.50 Å, 1 W at 2.14 Å, 1 Rb at 3.19 Å
O ×4 at 0.5826 0.3172 0.2979; neighbours 2 P at 1.60–1.61 Å, 1 Rb at 2.99 Å
O ×4 at 0.3554 0.4003 0.0959; neighbours 1 P at 1.48 Å, 3 Rb at 2.76–3.12 Å
Volume 175.7 Å³ per formula unit, formation energy -2803 kJ/mol

RbW8P4O32
Space group C2/m (No. 12), 90 atoms in the conventional cell
Cell: a = 17.130 Å, b = 7.535 Å, c = 10.230 Å, β = 113.25 °
Rb ×2 at 0.0000 0.5000 0.5000; neighbours 14 O at 2.88–3.70 Å
P ×8 at 0.3242 0.2944 0.3869; neighbours 4 O at 1.50–1.57 Å
W ×8 at 0.3691 0.2491 0.0909; neighbours 6 O at 1.88–2.06 Å
W ×8 at 0.1080 0.2494 0.2557; neighbours 6 O at 1.81–2.07 Å
O ×8 at 0.3657 0.2332 0.2891; neighbours 1 P at 1.51 Å, 1 W at 2.06 Å, 1 Rb at 3.02 Å
O ×4 at 0.3108 0.5000 0.3670; neighbours 2 P at 1.57 Å
O ×8 at 0.2375 0.2175 0.3513; neighbours 1 P at 1.50 Å, 1 W at 2.05 Å
O ×4 at 0.1239 0.5000 0.2750; neighbours 2 W at 1.91 Å, 1 Rb at 3.70 Å
O ×4 at 0.1308 0.5000 0.9079; neighbours 2 W at 1.88 Å
O ×4 at 0.3931 0.5000 0.7372; neighbours 2 W at 1.88 Å
O ×8 at 0.1159 0.2473 0.0817; neighbours 2 W at 1.84–1.88 Å
O ×8 at 0.1151 0.2463 0.4623; neighbours 1 P at 1.51 Å, 1 W at 2.07 Å, 1 Rb at 2.88 Å
O ×8 at 0.4934 0.2369 0.1895; neighbours 2 W at 1.81–1.97 Å, 1 Rb at 3.61 Å
O ×4 at 0.2500 0.2500 0.0000; neighbours 2 W at 1.88 Å
O ×4 at 0.3735 0.5000 0.1057; neighbours 2 W at 1.90 Å
Volume 606.6 Å³ per formula unit, formation energy -10034 kJ/mol

RbYP2O7
Space group P2_1/c (No. 14), 44 atoms in the conventional cell
Cell: a = 7.656 Å, b = 10.935 Å, c = 8.639 Å, β = 105.55 °
Rb ×4 at 0.1878 0.6790 0.0624; neighbours 10 O at 2.90–3.47 Å
Y ×4 at 0.2322 0.4044 0.7509; neighbours 6 O at 2.19–2.26 Å
P ×4 at 0.1300 0.3980 0.3137; neighbours 4 O at 1.50–1.61 Å
P ×4 at 0.4397 0.1406 0.6873; neighbours 4 O at 1.51–1.61 Å
O ×4 at 0.4509 0.2757 0.7271; neighbours 1 P at 1.51 Å, 1 Y at 2.24 Å, 1 Rb at 2.92 Å
O ×4 at 0.0121 0.0036 0.7131; neighbours 1 P at 1.52 Å, 1 Y at 2.25 Å, 2 Rb at 2.90–3.12 Å
O ×4 at 0.3337 0.1108 0.5176; neighbours 1 P at 1.51 Å, 1 Y at 2.23 Å, 1 Rb at 3.42 Å
O ×4 at 0.1357 0.0932 0.9882; neighbours 1 P at 1.50 Å, 1 Y at 2.19 Å, 1 Rb at 3.46 Å
O ×4 at 0.3330 0.0756 0.8028; neighbours 2 P at 1.61 Å, 1 Rb at 3.47 Å
O ×4 at 0.0746 0.2716 0.2451; neighbours 1 P at 1.52 Å, 1 Y at 2.26 Å, 2 Rb at 2.92–3.10 Å
O ×4 at 0.6265 0.4163 0.2341; neighbours 1 P at 1.51 Å, 1 Y at 2.23 Å, 2 Rb at 3.24–3.41 Å
Volume 174.2 Å³ per formula unit, formation energy -3226 kJ/mol

Rb2Y2P3O12
Space group P1 (No. 1), 76 atoms in the conventional cell
Cell: a = 10.538 Å, b = 10.562 Å, c = 10.619 Å, α = 89.99 °, β = 89.82 °, γ = 89.71 °
Rb: neighbours 10 to 14 O at 2.91–3.75 Å
Y: neighbours 6 O at 2.15–2.41 Å
P: neighbours 4 O at 1.50–1.57 Å
O: neighbours 1 P at 1.50–1.57 Å, 1 Y at 2.15–2.41 Å, 1 to 3 Rb at 2.91–3.75 Å
Volume 295.5 Å³ per formula unit, formation energy -5420 kJ/mol

RbZnP2O9
Space group P-1 (No. 2), 26 atoms in the conventional cell
Cell: a = 6.968 Å, b = 7.424 Å, c = 7.826 Å, α = 87.35 °, β = 78.49 °, γ = 63.65 °
Rb ×2 at 0.2132 0.2824 0.1490; neighbours 13 O at 2.73–3.76 Å
Zn ×2 at 0.7463 0.0603 0.2606; neighbours 4 O at 1.94–1.98 Å
P ×2 at 0.4356 0.2633 0.6192; neighbours 4 O at 1.50–1.63 Å
P ×2 at 0.8128 0.2087 0.8880; neighbours 4 O at 1.49–1.68 Å
O ×2 at 0.6069 0.2551 0.4644; neighbours 1 P at 1.50 Å, 1 Zn at 1.98 Å
O ×2 at 0.0573 0.9740 0.2403; neighbours 1 P at 1.53 Å, 1 Zn at 1.94 Å, 1 Rb at 2.95 Å
O ×2 at 0.5449 0.9351 0.3118; neighbours 1 P at 1.50 Å, 1 Zn at 1.97 Å, 2 Rb at 3.03–3.76 Å
O ×2 at 0.6654 0.1686 0.0386; neighbours 1 P at 1.51 Å, 1 Zn at 1.96 Å, 2 Rb at 2.83–3.40 Å
O ×2 at 0.1972 0.3862 0.5910; neighbours 1 P at 1.56 Å, 2 Rb at 3.20–3.55 Å
O ×2 at 0.4377 0.3961 0.7789; neighbours 1 O at 1.45 Å, 1 P at 1.63 Å, 1 Rb at 3.27 Å
O ×2 at 0.6462 0.3936 0.7801; neighbours 1 O at 1.45 Å, 1 P at 1.68 Å, 1 Rb at 3.08 Å
O ×2 at 0.9502 0.3020 0.9259; neighbours 1 P at 1.49 Å, 2 Rb at 2.73–2.85 Å
O ×2 at 0.8649 0.3484 0.5005; neighbours 2 Rb at 3.18–3.76 Å
Volume 177.6 Å³ per formula unit, formation energy -1965 kJ/mol